Relaxed crystal structures (calculated, ±5 kJ/mol per atom)

MgMn6O10F2
Space group P1 (No. 1), 19 atoms in the conventional cell
Cell: a = 5.546 Å, b = 5.719 Å, c = 7.488 Å, α = 107.59 °, β = 99.83 °, γ = 110.40 °
Mg ×1 at 0.9973 0.9785 0.5060
Mn ×1 at 0.6796 0.4454 0.1403
Mn ×1 at 0.3652 0.0018 0.3297
Mn ×1 at 0.6312 0.0083 0.6814
Mn ×1 at 0.3074 0.5539 0.8702
Mn ×1 at 0.0217 0.4618 0.4798
Mn ×1 at 0.0261 0.0336 0.0207
O ×1 at 0.0392 0.6732 0.3249
O ×1 at 0.3563 0.7030 0.6774
O ×1 at 0.5893 0.8523 0.4088
O ×1 at 0.2501 0.8552 0.0582
O ×1 at 0.1052 0.1508 0.3119
O ×1 at 0.7678 0.1649 0.9550
O ×1 at 0.4129 0.1505 0.6099
O ×1 at 0.9679 0.3052 0.6743
O ×1 at 0.6477 0.3028 0.3358
O ×1 at 0.3156 0.3333 0.0094
F ×1 at 0.8965 0.8379 0.7056
F ×1 at 0.7064 0.6849 0.9934
Volume 201.8 Å³ per formula unit, formation energy -3865 kJ/mol

PbFe2Se4O12
Space group P1 (No. 1), 19 atoms in the conventional cell
Cell: a = 5.207 Å, b = 6.719 Å, c = 7.631 Å, α = 94.33 °, β = 91.18 °, γ = 95.57 °
Fe ×1 at 0.0032 0.0006 0.5023
Fe ×1 at 0.4977 0.4996 0.9980
Pb ×1 at 0.9261 0.0080 0.0171
Se ×1 at 0.0132 0.5482 0.2575
Se ×1 at 0.9898 0.4525 0.7430
Se ×1 at 0.4822 0.7982 0.6756
Se ×1 at 0.5141 0.2000 0.3247
O ×1 at 0.9870 0.7090 0.4334
O ×1 at 0.0156 0.2928 0.5653
O ×1 at 0.3057 0.9924 0.6594
O ×1 at 0.7027 0.0096 0.3333
O ×1 at 0.8490 0.6516 0.0934
O ×1 at 0.1531 0.3492 0.9064
O ×1 at 0.7828 0.9242 0.7023
O ×1 at 0.2174 0.0730 0.2928
O ×1 at 0.3280 0.5981 0.2114
O ×1 at 0.6771 0.3945 0.7914
O ×1 at 0.4394 0.7580 0.8921
O ×1 at 0.5771 0.2463 0.1110
Volume 264.8 Å³ per formula unit, formation energy -2181 kJ/mol

HgTlPb2
Space group Immm (No. 71), 8 atoms in the conventional cell
Cell: a = 4.728 Å, b = 4.760 Å, c = 9.729 Å
Tl ×2 at 0.0000 0.5000 0.0000
Hg ×2 at 0.5000 0.0000 0.0000
Pb ×4 at 0.5000 0.5000 0.7497
Volume 109.5 Å³ per formula unit, formation energy 9 kJ/mol

CsAsF6
Space group R-3 (No. 148), 24 atoms in the conventional cell
Cell: a = 7.615 Å, c = 7.829 Å
Cs ×3 at 0.0000 0.0000 0.5000
As ×3 at 0.6667 0.3333 0.3333
F ×18 at 0.2792 0.8176 0.5386
Volume 131.0 Å³ per formula unit, formation energy -2058 kJ/mol